Crystal structure (calculated, ±0.05 eV per atom)

NbCoSb
Space group F-43m (No. 216), 12 atoms in the conventional cell
Cell: a = 5.927 Å
Nb ×4 at 0.7500 0.7500 0.7500
Co ×4 at 0.0000 0.0000 0.5000
Sb ×4 at 0.7500 0.2500 0.7500
Volume 52.1 Å³ per formula unit, formation energy -0.88 eV per formula unit
Same arrangement of atoms: HfPdSn, TiNiSn, TaRuAs, MgYTl